Crystal structures (computed, ±1.2 kcal/mol per atom)

### Li2MnV3O8
Space group Cm (No. 8), 28 atoms in the conventional cell
Cell: a = 11.751 Å, b = 3.937 Å, c = 6.531 Å, β = 106.37 °
Li ×2 at 0.4395 0.5000 0.6416; neighbours 5 O at 1.97–2.07 Å
Li ×2 at 0.0574 0.0000 0.3587; neighbours 5 O at 1.97–2.06 Å
Mn ×2 at 0.2870 0.0000 0.6908; neighbours 6 O at 1.90–2.26 Å
V ×2 at 0.1110 0.5000 0.7275; neighbours 6 O at 1.65–2.28 Å
V ×2 at 0.3886 0.0000 0.2757; neighbours 6 O at 1.63–2.30 Å
V ×2 at 0.2108 0.5000 0.3088; neighbours 6 O at 1.90–2.14 Å
O ×2 at 0.3843 0.5000 0.3264; neighbours 2 Li at 1.98 Å, 3 V at 2.00 Å
O ×2 at 0.2673 0.5000 0.6504; neighbours 2 Mn at 1.99 Å, 2 V at 2.04–2.14 Å, 1 Li at 2.04 Å
O ×2 at 0.1500 0.5000 0.9906; neighbours 2 V at 1.65–2.00 Å
O ×2 at 0.0600 0.5000 0.3631; neighbours 3 V at 1.90–2.28 Å, 2 Li at 1.97 Å
O ×2 at 0.4387 0.0000 0.6424; neighbours 1 Mn at 1.90 Å, 2 V at 1.94–2.30 Å, 2 Li at 1.97 Å
O ×2 at 0.3572 0.0000 0.0162; neighbours 1 V at 1.63 Å, 1 Mn at 2.05 Å
O ×2 at 0.2278 0.0000 0.3294; neighbours 3 V at 1.98–2.02 Å, 1 Li at 2.06 Å, 1 Mn at 2.26 Å
O ×2 at 0.1205 0.0000 0.6784; neighbours 1 Mn at 1.94 Å, 2 V at 2.00 Å, 2 Li at 2.01–2.07 Å
Volume 144.9 Å³ per formula unit, formation energy -773 kcal/mol

---

### CaNd2S4
Space group I-42d (No. 122), 28 atoms in the conventional cell
Cell: a = 8.451 Å, c = 8.506 Å
Ca ×4 at 0.0000 0.5000 0.7500; neighbours 8 S at 2.83–3.06 Å
Nd ×8 at 0.2500 0.8713 0.8750; neighbours 8 S at 2.83–3.05 Å
S ×16 at 0.1780 0.5739 0.0550; neighbours 4 Nd at 2.83–3.05 Å, 2 Ca at 2.83–3.06 Å
Volume 151.9 Å³ per formula unit, formation energy -391 kcal/mol

---

### FeSb3P4O16
Space group P1 (No. 1), 24 atoms in the conventional cell
Cell: a = 5.008 Å, b = 7.299 Å, c = 9.407 Å, α = 88.12 °, β = 83.62 °, γ = 86.47 °
Fe ×1 at 0.9076 0.5585 0.7287; neighbours 5 O at 1.87–2.38 Å
Sb ×1 at 0.1551 0.9883 0.3117; neighbours 4 O at 2.00–2.20 Å
Sb ×1 at 0.2387 0.0328 0.8191; neighbours 4 O at 2.00–2.25 Å
Sb ×1 at 0.6612 0.4828 0.1769; neighbours 4 O at 1.98–2.29 Å
P ×1 at 0.1626 0.5361 0.3962; neighbours 4 O at 1.51–1.55 Å
P ×1 at 0.3219 0.4573 0.8955; neighbours 4 O at 1.51–1.57 Å
P ×1 at 0.7422 0.0365 0.0913; neighbours 4 O at 1.51–1.57 Å
P ×1 at 0.7695 0.9615 0.6103; neighbours 4 O at 1.52–1.56 Å
O ×1 at 0.1324 0.5209 0.5582; neighbours 1 P at 1.52 Å, 1 Fe at 1.87 Å
O ×1 at 0.2687 0.7241 0.3420; neighbours 1 P at 1.55 Å, 1 Sb at 2.00 Å
O ×1 at 0.3931 0.4003 0.3355; neighbours 1 P at 1.55 Å, 1 Sb at 2.00 Å
O ×1 at 0.0458 0.0242 0.6452; neighbours 1 P at 1.56 Å, 1 Sb at 2.00 Å
O ×1 at 0.4572 0.9767 0.1239; neighbours 1 P at 1.51 Å, 1 Sb at 2.20 Å
O ×1 at 0.1584 0.6332 0.8532; neighbours 1 P at 1.54 Å, 1 Fe at 1.92 Å
O ×1 at 0.1698 0.3101 0.8232; neighbours 1 P at 1.57 Å, 1 Sb at 2.03 Å, 1 Fe at 2.38 Å
O ×1 at 0.3057 0.4236 0.0557; neighbours 1 P at 1.51 Å, 1 Sb at 2.29 Å
O ×1 at 0.8178 0.0492 0.9313; neighbours 1 P at 1.51 Å, 1 Sb at 2.25 Å
O ×1 at 0.7860 0.2200 0.1646; neighbours 1 P at 1.57 Å, 1 Sb at 1.98 Å
O ×1 at 0.9404 0.9005 0.1637; neighbours 1 P at 1.56 Å, 1 Sb at 2.00 Å
O ×1 at 0.6159 0.4514 0.8332; neighbours 1 P at 1.52 Å, 1 Fe at 1.87 Å
O ×1 at 0.8989 0.4940 0.3440; neighbours 1 P at 1.51 Å, 1 Sb at 2.08 Å
O ×1 at 0.5446 0.1027 0.6575; neighbours 1 P at 1.52 Å, 1 Sb at 2.11 Å
O ×1 at 0.7115 0.7788 0.6903; neighbours 1 P at 1.54 Å, 1 Fe at 1.88 Å
O ×1 at 0.7951 0.9363 0.4488; neighbours 1 P at 1.53 Å, 1 Sb at 2.14 Å
Volume 341.0 Å³ per formula unit, formation energy -1168 kcal/mol

---

### Ca3Ti2N4
Space group Pnna (No. 52), 36 atoms in the conventional cell
Cell: a = 5.810 Å, b = 10.034 Å, c = 9.174 Å
Ca ×8 at 0.1153 0.1562 0.4220; neighbours 5 N at 2.43–2.93 Å
Ca ×4 at 0.2500 0.5000 0.3981; neighbours 6 N at 2.55–2.80 Å
Ti ×4 at 0.2500 0.5000 0.7318; neighbours 4 N at 1.96 Å, 2 Ti at 2.60 Å
Ti ×4 at 0.1375 0.2500 0.7500; neighbours 4 N at 2.01 Å, 2 Ti at 2.60 Å
N ×8 at 0.3471 0.3481 0.6122; neighbours 2 Ti at 1.96–2.01 Å, 4 Ca at 2.50–2.93 Å
N ×8 at 0.9893 0.4160 0.8339; neighbours 2 Ti at 1.97–2.03 Å, 4 Ca at 2.43–2.68 Å
Volume 133.7 Å³ per formula unit, formation energy -233 kcal/mol